Relaxed crystal structures (calculated, from a machine-learned potential, ±3 kJ/mol per atom)

CeSe2
Space group P1 (No. 1), 12 atoms in the conventional cell
Cell: a = 7.344 Å, b = 7.650 Å, c = 7.764 Å, α = 81.61 °, β = 72.39 °, γ = 70.15 °
Ce ×1 at 0.1919 0.6105 0.4700
Ce ×1 at 0.7443 0.3148 0.1655
Ce ×1 at 0.0435 0.7408 0.0143
Ce ×1 at 0.9782 0.1742 0.6109
Se ×1 at 0.9813 0.4626 0.8251
Se ×1 at 0.4358 0.6302 0.1157
Se ×1 at 0.9322 0.4975 0.3311
Se ×1 at 0.9814 0.9737 0.3185
Se ×1 at 0.5380 0.3515 0.5612
Se ×1 at 0.7261 0.0686 0.9442
Se ×1 at 0.4075 0.2040 0.4073
Se ×1 at 0.2827 0.8269 0.6675
Volume 97.7 Å³ per formula unit, formation energy -481 kJ/mol

---

CeSe2
Space group P1 (No. 1), 72 atoms in the conventional cell
Cell: a = 13.078 Å, b = 14.168 Å, c = 15.654 Å, α = 98.73 °, β = 113.24 °, γ = 104.35 °
Ce: neighbours 4 to 9 Se at 2.82–4.02 Å
Se: neighbours 0 to 1 Se at 2.37–2.47 Å, 2 to 6 Ce at 2.82–4.02 Å
Volume 103.3 Å³ per formula unit, formation energy -483 kJ/mol